Relaxed crystal structure (calculated, from a machine-learned potential, ±0.03 eV per atom)

### RbTlO
Space group C2/m (No. 12), 12 atoms in the conventional cell
Cell: a = 13.315 Å, b = 3.634 Å, c = 6.350 Å, β = 106.97 °
Rb ×4 at 0.3772 0.5000 0.6570; neighbours 3 O at 2.79–2.85 Å
Tl ×4 at 0.1420 0.5000 0.8520; neighbours 3 O at 2.31–2.41 Å
O ×4 at 0.2486 0.0000 0.7911; neighbours 3 Tl at 2.31–2.41 Å, 3 Rb at 2.79–2.85 Å
Volume 73.5 Å³ per formula unit, formation energy -3.19 eV per formula unit